Relaxed crystal structure (computed, ±5 kJ/mol per atom)

YLuIn2
Space group Fm-3m (No. 225), 16 atoms in the conventional cell
Cell: a = 7.367 Å
Y ×4; neighbours 8 In at 3.19 Å, 6 Lu at 3.68 Å
Lu ×4; neighbours 8 In at 3.19 Å, 6 Y at 3.68 Å
In ×8; neighbours 4 Y at 3.19 Å, 4 Lu at 3.19 Å
Volume 100.0 Å³ per formula unit, formation energy -208 kJ/mol
Same arrangement of atoms: HoScZn2, GdTmCd2, YScZn2, CeYZn2


Relaxed crystal structure (±0.7 kcal/mol per atom)

Co3O4F2
Space group Cm (No. 8), 36 atoms in the conventional cell
Cell: a = 8.699 Å, b = 5.982 Å, c = 7.027 Å, β = 113.56 °
Co ×2 at 0.1721 0.5000 0.1537; neighbours 5 O at 1.79–1.89 Å, 1 F at 2.01 Å
Co ×2 at 0.1562 0.5000 0.6823; neighbours 4 O at 1.81–1.83 Å, 2 F at 1.91–1.99 Å
Co ×2 at 0.8406 0.5000 0.3415; neighbours 3 O at 1.82–1.90 Å, 3 F at 1.94–2.01 Å
Co ×2 at 0.8388 0.5000 0.8251; neighbours 5 O at 1.83–1.89 Å, 1 F at 1.97 Å
Co ×2 at 0.4987 0.5000 0.5032; neighbours 4 O at 1.84 Å, 2 F at 2.00 Å
Co ×2 at 0.4925 0.5000 0.0010; neighbours 3 O at 1.82–1.94 Å, 3 F at 1.93–2.05 Å
O ×4 at 0.1623 0.8060 0.6687; neighbours 3 Co at 1.83–1.89 Å
O ×4 at 0.8393 0.8036 0.3290; neighbours 3 Co at 1.82–1.89 Å
O ×2 at 0.9353 0.5000 0.6362; neighbours 3 Co at 1.82–1.90 Å
O ×2 at 0.2591 0.5000 0.9621; neighbours 3 Co at 1.79–1.94 Å
O ×4 at 0.9999 0.6967 0.9987; neighbours 3 Co at 1.82–1.87 Å
F ×2 at 0.0815 0.5000 0.3753; neighbours 3 Co at 1.99–2.01 Å
F ×2 at 0.3801 0.5000 0.6972; neighbours 3 Co at 1.91–2.01 Å
F ×2 at 0.7367 0.5000 0.0306; neighbours 3 Co at 1.97–2.05 Å
F ×2 at 0.6056 0.5000 0.2991; neighbours 3 Co at 1.93–2.00 Å
Volume 83.8 Å³ per formula unit, formation energy -276 kcal/mol